Relaxed crystal structure (computed, ±0.9 kcal/mol per atom)

### NiPuO3
Space group Pm-3m (No. 221), 5 atoms in the conventional cell
Cell: a = 3.757 Å
Pu ×1 at 0.5000 0.5000 0.5000; neighbours 12 O at 2.66 Å
Ni ×1 at 0.0000 0.0000 0.0000; neighbours 6 O at 1.88 Å
O ×3 at 0.0000 0.0000 0.5000; neighbours 2 Ni at 1.88 Å, 4 Pu at 2.66 Å
Volume 53.0 Å³ per formula unit, formation energy -262 kcal/mol

---

Relaxed crystal structures (±0.05 eV per atom)

### Hf2Mo3Si4
Space group Pnma (No. 62), 36 atoms in the conventional cell
Cell: a = 6.514 Å, b = 12.521 Å, c = 6.736 Å
Hf ×8 at 0.4936 0.9076 0.6691; neighbours 7 Si at 2.70–2.86 Å, 7 Mo at 3.09–3.62 Å, 4 Hf at 3.25–3.95 Å
Si ×4 at 0.5308 0.2500 0.6225; neighbours 1 Si at 2.48 Å, 6 Mo at 2.52–2.79 Å, 2 Hf at 2.79 Å
Si ×4 at 0.8001 0.2500 0.3623; neighbours 1 Si at 2.48 Å, 4 Mo at 2.50–2.58 Å, 4 Hf at 2.72–2.76 Å
Si ×8 at 0.6665 0.4564 0.9592; neighbours 4 Mo at 2.46–2.61 Å, 1 Si at 2.49 Å, 4 Hf at 2.70–2.86 Å
Mo ×4 at 0.6680 0.2500 0.0146; neighbours 6 Si at 2.50–2.79 Å, 4 Mo at 2.98–3.03 Å, 4 Hf at 3.09–3.14 Å
Mo ×8 at 0.8281 0.3767 0.6636; neighbours 6 Si at 2.46–2.58 Å, 5 Mo at 2.98–3.46 Å, 5 Hf at 3.09–3.62 Å
Volume 137.4 Å³ per formula unit, formation energy −6.16 eV per formula unit

### Zn2Co4P4O23
Space group P2_1/c (No. 14), 132 atoms in the conventional cell
Cell: a = 7.721 Å, b = 12.384 Å, c = 17.308 Å, β = 102.50 °
Zn ×4 at 0.1992 0.2702 0.0522; neighbours 5 O at 1.93–2.33 Å
Zn ×4 at 0.2649 0.4683 0.9546; neighbours 4 O at 1.92–2.03 Å
Co ×4 at 0.8249 0.4355 0.7632; neighbours 6 O at 1.80–1.95 Å
Co ×4 at 0.1866 0.0728 0.2672; neighbours 6 O at 1.78–2.00 Å
Co ×4 at 0.6947 0.2002 0.7660; neighbours 6 O at 1.65–2.28 Å
Co ×4 at 0.3035 0.3149 0.2612; neighbours 6 O at 1.72–2.16 Å
P ×4 at 0.0508 0.2635 0.8767; neighbours 4 O at 1.46–1.58 Å
P ×4 at 0.4497 0.4607 0.1388; neighbours 4 O at 1.49–1.55 Å
P ×4 at 0.9401 0.3784 0.1439; neighbours 4 O at 1.50–1.61 Å
P ×4 at 0.4371 0.1177 0.1636; neighbours 4 O at 1.49–1.60 Å
O ×4 at 0.8677 0.3025 0.8251; neighbours 1 P at 1.58 Å, 2 Co at 1.95 Å
O ×4 at 0.1858 0.2067 0.3242; neighbours 1 P at 1.57 Å, 2 Co at 1.93–2.06 Å
O ×4 at 0.1049 0.3397 0.9502; neighbours 1 P at 1.57 Å, 2 Zn at 1.96–2.01 Å
O ×4 at 0.0487 0.1496 0.8984; neighbours 1 P at 1.46 Å
O ×4 at 0.4861 0.3606 0.1942; neighbours 1 P at 1.55 Å, 2 Co at 1.96–2.09 Å
O ×4 at 0.3901 0.4138 0.0550; neighbours 1 P at 1.54 Å, 2 Zn at 1.92–2.30 Å
O ×4 at 0.3120 0.5326 0.1603; neighbours 1 P at 1.49 Å, 1 Co at 1.91 Å
O ×4 at 0.3766 0.4752 0.8585; neighbours 1 P at 1.55 Å, 1 Co at 2.00 Å, 1 Zn at 2.03 Å
O ×4 at 0.9682 0.4999 0.1774; neighbours 1 P at 1.61 Å, 2 Co at 1.88–1.91 Å
O ×4 at 0.1225 0.3278 0.1477; neighbours 1 P at 1.53 Å, 1 Zn at 2.00 Å, 1 Co at 2.16 Å
O ×4 at 0.8443 0.3176 0.1968; neighbours 1 P at 1.50 Å, 1 Co at 1.85 Å
O ×4 at 0.1588 0.6093 0.9408; neighbours 1 P at 1.51 Å, 1 Zn at 1.92 Å
O ×4 at 0.3755 0.1583 0.0810; neighbours 1 P at 1.49 Å, 1 Zn at 1.93 Å
O ×4 at 0.6332 0.1420 0.1972; neighbours 1 P at 1.53 Å, 2 Co at 1.92–2.28 Å
O ×4 at 0.4116 0.9908 0.1756; neighbours 1 O at 1.49 Å, 1 P at 1.60 Å
O ×4 at 0.3204 0.1641 0.2176; neighbours 1 P at 1.54 Å, 2 Co at 1.86–2.03 Å
O ×4 at 0.5583 0.2807 0.3262; neighbours 2 Co at 1.65–2.09 Å
O ×4 at 0.2404 0.4397 0.2887; neighbours 2 Co at 1.72–1.80 Å
O ×4 at 0.9782 0.3984 0.7031; neighbours 2 Co at 1.78 Å
O ×4 at 0.2395 0.9637 0.1960; neighbours 1 O at 1.49 Å, 2 Co at 1.93–2.16 Å
O ×4 at 0.8363 0.1431 0.0194; neighbours 2 O at 1.25–1.28 Å
O ×4 at 0.2605 0.5612 0.4897; neighbours 1 O at 1.25 Å
O ×4 at 0.0016 0.3727 0.5489; neighbours 1 O at 1.28 Å, 1 Zn at 2.33 Å
Volume 403.9 Å³ per formula unit, formation energy −49.34 eV per formula unit

### LiMgVO4
Space group Cmcm (No. 63), 28 atoms in the conventional cell
Cell: a = 5.600 Å, b = 8.577 Å, c = 6.199 Å
Li ×4 at 0.5000 0.6615 0.7500; neighbours 4 O at 1.92–2.07 Å
Mg ×4 at 0.5000 0.0000 0.5000; neighbours 6 O at 2.08–2.11 Å
V ×4 at 0.5000 0.3548 0.7500; neighbours 4 O at 1.68–1.75 Å
O ×8 at 0.5000 0.2413 0.9705; neighbours 1 V at 1.68 Å, 1 Li at 1.92 Å, 1 Mg at 2.08 Å
O ×8 at 0.7540 0.0192 0.2500; neighbours 1 V at 1.75 Å, 1 Li at 2.07 Å, 2 Mg at 2.11 Å
Volume 74.4 Å³ per formula unit, formation energy −18.88 eV per formula unit